# Crystal structures (computed, ±0.7 kcal/mol per atom)

Er3Al3Cr2O12
Space group Ia-3d (No. 230), 160 atoms in the conventional cell
Cell: a = 12.060 Å
Er ×24 at 0.1250 0.0000 0.2500; neighbours 8 O at 2.31–2.40 Å
Al ×24 at 0.8750 0.5000 0.7500; neighbours 4 O at 1.76 Å
Cr ×16 at 0.0000 0.0000 0.0000; neighbours 6 O at 1.99 Å
O ×96 at 0.5971 0.6949 0.7806; neighbours 1 Al at 1.76 Å, 1 Cr at 1.99 Å, 2 Er at 2.31–2.40 Å
Volume 219.2 Å³ per formula unit, formation energy -1585 kcal/mol
Same arrangement of atoms: Ag2Mg3Si3O12, Li3Cr2P3O12, Lu3Sc2Al3O12, Ca3Cr2Ge3O12

---

Mg6CoHfO8
Space group P4/mmm (No. 123), 16 atoms in the conventional cell
Cell: a = 4.234 Å, c = 8.661 Å
Hf ×1 at 0.0000 0.0000 0.0000; neighbours 6 O at 2.12–2.22 Å
Mg ×1 at 0.5000 0.5000 0.5000; neighbours 6 O at 2.05–2.12 Å
Mg ×1 at 0.0000 0.0000 0.5000; neighbours 6 O at 2.11 Å
Mg ×4 at 0.0000 0.5000 0.7424; neighbours 6 O at 2.10–2.23 Å
Co ×1 at 0.5000 0.5000 0.0000; neighbours 6 O at 2.12–2.28 Å
O ×2 at 0.5000 0.5000 0.7364; neighbours 5 Mg at 2.05–2.12 Å, 1 Co at 2.28 Å
O ×2 at 0.0000 0.0000 0.7432; neighbours 5 Mg at 2.11 Å, 1 Hf at 2.22 Å
O ×2 at 0.0000 0.5000 0.0000; neighbours 2 Co at 2.12 Å, 2 Hf at 2.12 Å, 2 Mg at 2.23 Å
O ×2 at 0.0000 0.5000 0.5000; neighbours 6 Mg at 2.10–2.12 Å
Volume 155.3 Å³ per formula unit, formation energy -1007 kcal/mol
Same arrangement of atoms: LiMg6CeO8, LiMg6MnO8, Mg6TiVO8, Mg6CdCoO8